## Polymorphs of H6N2TeSO10 (computed, from a machine-learned potential, ±13 kJ/mol)

A) P1, 235.8 Å³ per formula unit, relative energy 133.6 kJ/mol; a = 6.562 Å, b = 10.473 Å, c = 14.072 Å, α = 102.6 °, β = 90.8 °, γ = 92.0 °
   Te: 5 to 6 O at 1.79–2.38 Å
   H: 1 O at 0.97–1.02 Å
   S: 4 O at 1.44–1.56 Å
   N: 0 to 1 O at 1.07–1.34 Å
   O: 0 to 1 H at 0.97–1.02 Å, 0 to 1 Te at 1.79–2.38 Å, 0 to 1 S at 1.44–1.56 Å, 0 to 1 N at 1.07–1.34 Å

B) P1, 236.9 Å³ per formula unit, relative energy 0.0 kJ/mol; a = 6.379 Å, b = 10.752 Å, c = 14.468 Å, α = 103.8 °, β = 92.2 °, γ = 99.5 °
   Te: 5 to 6 O at 1.82–2.38 Å
   H: 1 O at 0.97–1.02 Å
   S: 4 O at 1.43–1.74 Å
   N: 0 to 1 N at 1.12 Å, 0 to 1 O at 1.06–1.19 Å
   O: 0 to 1 H at 0.97–1.02 Å, 0 to 1 Te at 1.82–2.38 Å, 0 to 1 S at 1.43–1.74 Å, 0 to 1 N at 1.06–1.19 Å


## Polymorphs of HTeO3 (±3 kJ/mol)

a) Pc, 55.6 Å³ per formula unit, energy above the lowest 12.0 kJ/mol
   Te: 3 to 6 O at 1.83–2.44 Å
   H: 1 O at 0.97–1.00 Å
   O: 1 to 2 Te at 1.83–2.44 Å, 0 to 1 H at 0.97–1.00 Å

b) Pna2_1, 56.8 Å³ per formula unit, energy above the lowest 0.0 kJ/mol
   Te: 4 to 6 O at 1.86–2.09 Å
   H: 1 O at 0.98 Å
   O: 0 to 1 H at 0.98 Å, 1 to 2 Te at 1.86–2.09 Å

c) Pc, 56.6 Å³ per formula unit, energy above the lowest 12.9 kJ/mol
   Te: 3 to 6 O at 1.84–2.41 Å
   H: 1 O at 0.98–1.00 Å
   O: 1 to 2 Te at 1.84–2.41 Å, 0 to 1 H at 0.98–1.00 Å

d) Pna2_1, 56.1 Å³ per formula unit, energy above the lowest 10.1 kJ/mol
   Te: 4 to 6 O at 1.88–2.14 Å
   H: 1 O at 0.97 Å
   O: 1 to 2 Te at 1.88–2.14 Å, 0 to 1 H at 0.97 Å


## Polymorphs of LiH4Te4O6F8 (±15 kJ/mol)

A) P1, 302.9 Å³ per formula unit, energy above the lowest 44.3 kJ/mol
   Li: 3 F at 1.84–1.89 Å, 1 O at 1.94 Å
   Te: 1 to 3 O at 1.87–2.11 Å, 2 F at 1.94–2.15 Å
   H: 1 O at 0.97 Å
   O: 1 to 2 Te at 1.87–2.11 Å, 0 to 1 H at 0.97 Å, 0 to 1 Li at 1.94 Å
   F: 0 to 1 Li at 1.84–1.89 Å, 1 Te at 1.94–2.15 Å

B) P1, 309.7 Å³ per formula unit, energy above the lowest 4.4 kJ/mol
   Li: 2 F at 1.82–1.92 Å, 2 O at 1.87–1.96 Å
   Te: 1 to 2 O at 1.84–1.94 Å, 2 F at 1.93–2.08 Å
   H: 1 O at 0.98 Å
   O: 1 to 2 Te at 1.84–1.94 Å, 0 to 1 Li at 1.87–1.96 Å, 0 to 1 H at 0.98 Å
   F: 1 Te at 1.93–2.08 Å, 0 to 1 Li at 1.82–1.92 Å

C) P1, 314.2 Å³ per formula unit, energy above the lowest 0.0 kJ/mol
   Li: 3 F at 1.88–2.12 Å, 2 O at 1.92–2.02 Å
   Te: 1 to 2 O at 1.81–1.94 Å, 2 F at 1.94–2.06 Å
   H: 1 O at 0.98 Å
   O: 1 to 2 Te at 1.81–1.94 Å, 0 to 1 Li at 1.92–2.02 Å, 0 to 1 H at 0.98 Å
   F: 1 Te at 1.94–2.06 Å, 0 to 1 Li at 1.88–2.12 Å